Relaxed crystal structures (computed, from a machine-learned potential, ±1.2 kcal/mol per atom)

EuHg3
Space group P6_3/mmc (No. 194), 8 atoms in the conventional cell
Cell: a = 6.750 Å, c = 5.077 Å
Eu ×2 at 0.3333 0.6667 0.7500; neighbours 12 Hg at 3.26–3.38 Å, 6 Eu at 4.65 Å
Hg ×6 at 0.8414 0.1586 0.7500; neighbours 6 Hg at 3.14–3.21 Å, 4 Eu at 3.26–3.38 Å
Volume 100.2 Å³ per formula unit, formation energy -48 kcal/mol

---

TbNiGa
Space group C2/m (No. 12), 12 atoms in the conventional cell
Cell: a = 9.722 Å, b = 4.177 Å, c = 6.837 Å, β = 128.97 °
Tb ×4 at 0.5582 0.0000 0.8123; neighbours 6 Ni at 2.84–3.49 Å, 6 Ga at 3.01–3.16 Å, 6 Tb at 3.39–4.18 Å
Ga ×4 at 0.6766 0.5000 0.5980; neighbours 3 Ni at 2.46–2.58 Å, 1 Ga at 2.79 Å, 6 Tb at 3.01–3.16 Å
Ni ×4 at 0.8438 0.0000 0.7974; neighbours 3 Ga at 2.46–2.58 Å, 1 Ni at 2.51 Å, 6 Tb at 2.84–3.49 Å
Volume 54.0 Å³ per formula unit, formation energy -44 kcal/mol

* * *

Relaxed crystal structures (±0.07 eV/atom)

Lu2IrCu
Space group Fm-3m (No. 225), 16 atoms in the conventional cell
Cell: a = 6.689 Å
Lu ×8 at 0.2500 0.2500 0.2500
Cu ×4 at 0.5000 0.5000 0.5000
Ir ×4 at 0.0000 0.0000 0.0000
Volume 74.8 Å³ per formula unit, formation energy -0.646 eV/atom

---

SrCa3Mn4O10
Space group P1 (No. 1), 144 atoms in the conventional cell
Cell: a = 10.579 Å, b = 10.675 Å, c = 17.534 Å, α = 72.36 °, β = 72.44 °, γ = 89.97 °
Sr: neighbours 9 O at 2.40–2.95 Å
Ca: neighbours 9 O at 2.29–3.09 Å
Mn: neighbours 4 to 6 O at 1.83–2.43 Å
O: neighbours 2 Mn at 1.83–2.43 Å, 0 to 4 Ca at 2.29–3.09 Å, 0 to 3 Sr at 2.40–2.95 Å
Volume 223.8 Å³ per formula unit, formation energy -2.584 eV/atom

---

KMgNbO3
Space group R3 (No. 146), 18 atoms in the conventional cell
Cell: a = 5.917 Å, c = 12.255 Å
K ×3 at 0.3333 0.6667 0.7183
Mg ×3 at 0.3333 0.6667 0.9913
Nb ×3 at 0.3333 0.6667 0.2362
O ×9 at 0.6673 0.9326 0.2628
Volume 123.8 Å³ per formula unit, formation energy -2.233 eV/atom

---

AgO2
Space group Cc (No. 9), 24 atoms in the conventional cell
Cell: a = 7.327 Å, b = 7.445 Å, c = 6.203 Å, β = 117.87 °
Ag ×4 at 0.8700 0.6211 0.9991
Ag ×4 at 0.8777 0.8720 0.5007
O ×4 at 0.6522 0.5550 0.5787
O ×4 at 0.5951 0.7087 0.4362
O ×4 at 0.7343 0.8782 0.0544
O ×4 at 0.0210 0.3769 0.9310
Volume 37.4 Å³ per formula unit, formation energy 0.137 eV/atom

---

PuPt3
Space group P6_3/mmc (No. 194), 8 atoms in the conventional cell
Cell: a = 5.754 Å, c = 4.829 Å
Pu ×2 at 0.6667 0.3333 0.2500
Pt ×6 at 0.3242 0.1621 0.7500
Volume 69.2 Å³ per formula unit, formation energy -0.765 eV/atom

---

Rb2TlGaCl6
Space group Fm-3m (No. 225), 40 atoms in the conventional cell
Cell: a = 10.606 Å
Rb ×8 at 0.7500 0.7500 0.2500
Tl ×4 at 0.5000 0.5000 0.0000
Ga ×4 at 0.5000 0.0000 0.0000
Cl ×24 at 0.7215 0.0000 0.0000
Volume 298.3 Å³ per formula unit, formation energy -1.658 eV/atom

---

Li5FeP4O14
Space group P-1 (No. 2), 48 atoms in the conventional cell
Cell: a = 6.801 Å, b = 8.714 Å, c = 9.023 Å, α = 80.57 °, β = 76.54 °, γ = 71.27 °
Li ×2 at 0.4035 0.1256 0.2317
Li ×2 at 0.2420 0.2420 0.5657
Li ×2 at 0.7586 0.2672 0.1095
Li ×2 at 0.0316 0.5409 0.1266
Li ×2 at 0.3358 0.4461 0.3114
Fe ×2 at 0.8635 0.1500 0.7390
P ×2 at 0.2012 0.0941 0.9600
P ×2 at 0.6958 0.1182 0.4472
P ×2 at 0.4168 0.3525 0.9447
P ×2 at 0.8768 0.3927 0.4209
O ×2 at 0.1493 0.0326 0.6212
O ×2 at 0.1526 0.0597 0.1344
O ×2 at 0.7018 0.0555 0.1196
O ×2 at 0.6888 0.1046 0.6189
O ×2 at 0.0064 0.2123 0.8993
O ×2 at 0.4789 0.1625 0.4107
O ×2 at 0.3749 0.1865 0.9244
O ×2 at 0.0767 0.3902 0.3050
O ×2 at 0.4533 0.3428 0.1045
O ×2 at 0.7833 0.2677 0.3646
O ×2 at 0.6174 0.3430 0.8231
O ×2 at 0.9276 0.3207 0.5797
O ×2 at 0.2209 0.4907 0.9190
O ×2 at 0.2892 0.4463 0.5653
Volume 245.1 Å³ per formula unit, formation energy -2.496 eV/atom

---

NpMn2Ge2
Space group I4/mmm (No. 139), 10 atoms in the conventional cell
Cell: a = 3.982 Å, c = 10.839 Å
Np ×2 at 0.0000 0.0000 0.0000
Mn ×4 at 0.5000 0.0000 0.2500
Ge ×4 at 0.5000 0.5000 0.1156
Volume 85.9 Å³ per formula unit, formation energy -0.426 eV/atom